# Relaxed crystal structures (computed, ±1.5 kcal/mol per atom)

### Tm2AgZn
Space group Fm-3m (No. 225), 16 atoms in the conventional cell
Cell: a = 7.061 Å
Tm ×8 at 0.2500 0.7500 0.7500; neighbours 4 Ag at 3.06 Å, 4 Zn at 3.06 Å, 6 Tm at 3.53 Å
Zn ×4 at 0.5000 0.5000 0.5000; neighbours 8 Tm at 3.06 Å
Ag ×4 at 0.0000 0.0000 0.0000; neighbours 8 Tm at 3.06 Å
Volume 88.0 Å³ per formula unit, formation energy -30 kcal/mol
Same arrangement of atoms: Yb2CdGe, Dy2ZnTl, Ac2ZnSn, Pm2PtAu

### UAg3
Space group Fm-3m (No. 225), 16 atoms in the conventional cell
Cell: a = 6.942 Å
U ×4 at 0.0000 0.0000 0.5000; neighbours 14 Ag at 3.01–3.47 Å
Ag ×8 at 0.2500 0.7500 0.2500; neighbours 10 Ag at 3.01–3.47 Å, 4 U at 3.01 Å
Ag ×4 at 0.0000 0.0000 0.0000; neighbours 8 Ag at 3.01 Å, 6 U at 3.47 Å
Volume 83.6 Å³ per formula unit, formation energy 23 kcal/mol
Same arrangement of atoms: NaYb3, NaLu3, BaYb3, Pu3Au

### V3Ag
Space group Pm-3m (No. 221), 4 atoms in the conventional cell
Cell: a = 3.881 Å
V ×3 at 0.5000 0.0000 0.0000; neighbours 4 Ag at 2.74 Å, 8 V at 2.74 Å
Ag ×1 at 0.5000 0.5000 0.5000; neighbours 12 V at 2.74 Å
Volume 58.4 Å³ per formula unit, formation energy 29 kcal/mol
Same arrangement of atoms: Rb3Lu, Pr3Dy, LiAl3, IrPt3